# Crystal structure (calculated, from a machine-learned potential, ±0.05 eV per atom)

MnNi2Ga
Space group Fmmm (No. 69), 16 atoms in the conventional cell
Cell: a = 5.743 Å, b = 5.786 Å, c = 5.854 Å
Mn ×4 at 0.5000 0.0000 0.0000
Ga ×4 at 0.5000 0.0000 0.5000
Ni ×8 at 0.2500 0.2500 0.7500
Volume 48.6 Å³ per formula unit, formation energy -1.52 eV per formula unit